## Crystal structures (computed, from a machine-learned potential, ±0.03 eV/atom)

CaSb2O4
Space group P1 (No. 1), 42 atoms in the conventional cell
Cell: a = 6.394 Å, b = 7.021 Å, c = 18.149 Å, α = 87.72 °, β = 89.14 °, γ = 65.05 °
Ca ×1 at 0.1601 0.1361 0.9741; neighbours 5 O at 2.26–2.44 Å
Ca ×1 at 0.7330 0.7212 0.6609; neighbours 7 O at 2.29–3.04 Å
Ca ×1 at 0.6613 0.1426 0.8252; neighbours 6 O at 2.28–2.60 Å
Ca ×1 at 0.1036 0.2430 0.3237; neighbours 6 O at 2.32–2.51 Å
Ca ×1 at 0.9541 0.4639 0.4966; neighbours 4 O at 2.21–2.26 Å
Ca ×1 at 0.2773 0.9456 0.1664; neighbours 6 O at 2.31–2.48 Å
Sb ×1 at 0.1397 0.6888 0.8539; neighbours 3 O at 2.01 Å
Sb ×1 at 0.5351 0.3395 0.6371; neighbours 3 O at 1.91–2.04 Å
Sb ×1 at 0.5880 0.3533 0.9909; neighbours 3 O at 1.92–2.03 Å
Sb ×1 at 0.6644 0.6377 0.8342; neighbours 4 O at 1.90–2.42 Å
Sb ×1 at 0.5334 0.9983 0.4426; neighbours 3 O at 1.89–1.99 Å
Sb ×1 at 0.7645 0.9533 0.2685; neighbours 3 O at 1.94–2.03 Å
Sb ×1 at 0.0524 0.9323 0.5658; neighbours 3 O at 1.89–1.98 Å
Sb ×1 at 0.7708 0.5092 0.1629; neighbours 3 O at 1.98–2.03 Å
Sb ×1 at 0.1877 0.0918 0.7226; neighbours 3 O at 1.94–2.02 Å
Sb ×1 at 0.3300 0.3889 0.1573; neighbours 4 O at 1.95–2.25 Å
Sb ×1 at 0.4834 0.5847 0.3489; neighbours 3 O at 1.90–2.00 Å
Sb ×1 at 0.9273 0.7865 0.0330; neighbours 4 O at 1.95–2.28 Å
O ×1 at 0.4363 0.2317 0.9306; neighbours 1 Sb at 1.92 Å, 2 Ca at 2.26–2.32 Å
O ×1 at 0.5898 0.3983 0.7352; neighbours 1 Sb at 1.91 Å, 2 Ca at 2.28–3.04 Å
O ×1 at 0.8071 0.3542 0.9091; neighbours 2 Sb at 2.03–2.22 Å, 2 Ca at 2.42–2.60 Å
O ×1 at 0.1790 0.8085 0.9489; neighbours 2 Sb at 2.01–2.25 Å, 1 Ca at 2.32 Å
O ×1 at 0.7140 0.4657 0.5864; neighbours 1 Sb at 1.92 Å, 2 Ca at 2.22–2.33 Å
O ×1 at 0.9196 0.5661 0.7688; neighbours 1 Sb at 1.90 Å, 1 Ca at 2.29 Å
O ×1 at 0.7170 0.0740 0.3705; neighbours 2 Sb at 1.95–2.03 Å
O ×1 at 0.5017 0.9590 0.7588; neighbours 2 Sb at 1.94–2.42 Å, 2 Ca at 2.33–2.49 Å
O ×1 at 0.0312 0.6720 0.5703; neighbours 1 Sb at 1.89 Å, 2 Ca at 2.22–2.42 Å
O ×1 at 0.8073 0.8011 0.8844; neighbours 2 Sb at 1.99 Å, 1 Ca at 2.39 Å
O ×1 at 0.7948 0.0428 0.6361; neighbours 2 Sb at 1.97–2.04 Å, 1 Ca at 2.47 Å
O ×1 at 0.0547 0.9604 0.7960; neighbours 2 Sb at 1.97–2.01 Å, 1 Ca at 2.35 Å
O ×1 at 0.9328 0.1174 0.2379; neighbours 1 Sb at 1.94 Å, 2 Ca at 2.32–2.41 Å
O ×1 at 0.3809 0.8871 0.3718; neighbours 2 Sb at 1.99 Å, 1 Ca at 2.51 Å
O ×1 at 0.7892 0.5010 0.3846; neighbours 1 Sb at 1.90 Å, 2 Ca at 2.26–2.36 Å
O ×1 at 0.4368 0.1349 0.2401; neighbours 2 Sb at 2.00–2.17 Å, 2 Ca at 2.43–2.46 Å
O ×1 at 0.2142 0.2437 0.0908; neighbours 1 Sb at 1.95 Å, 2 Ca at 2.35 Å
O ×1 at 0.2886 0.8762 0.6435; neighbours 2 Sb at 1.98–2.02 Å, 1 Ca at 2.60 Å
O ×1 at 0.0473 0.4802 0.2203; neighbours 2 Sb at 2.00 Å, 1 Ca at 2.39 Å
O ×1 at 0.2685 0.2576 0.4383; neighbours 1 Sb at 1.89 Å, 2 Ca at 2.21–2.37 Å
O ×1 at 0.8384 0.0939 0.0351; neighbours 2 Sb at 1.99 Å, 1 Ca at 2.44 Å
O ×1 at 0.1674 0.7174 0.1073; neighbours 2 Sb at 1.95–2.25 Å, 1 Ca at 2.31 Å
O ×1 at 0.5356 0.6379 0.2435; neighbours 2 Sb at 1.98–2.03 Å, 1 Ca at 2.48 Å
O ×1 at 0.6818 0.8025 0.1271; neighbours 2 Sb at 1.98–2.28 Å, 1 Ca at 2.45 Å
Volume 123.0 Å³ per formula unit, formation energy -1.962 eV/atom

---

CaSb2O5
Space group Cmcm (No. 63), 32 atoms in the conventional cell
Cell: a = 3.992 Å, b = 10.975 Å, c = 12.958 Å
Ca ×4 at 0.5000 0.4106 0.2500; neighbours 6 O at 2.18–2.65 Å
Sb ×8 at 0.0000 0.2127 0.1045; neighbours 4 O at 1.83–2.09 Å
O ×4 at 0.5000 0.2098 0.7500; neighbours 2 Sb at 2.07 Å, 2 Ca at 2.39 Å
O ×8 at 0.0000 0.2349 0.5870; neighbours 2 Sb at 2.09 Å, 1 Ca at 2.65 Å
O ×8 at 0.0000 0.0482 0.1289; neighbours 1 Sb at 1.83 Å, 1 Ca at 2.18 Å
Volume 141.9 Å³ per formula unit, formation energy -1.677 eV/atom

---

CaSb4O8
Space group Cm (No. 8), 26 atoms in the conventional cell
Cell: a = 15.893 Å, b = 3.194 Å, c = 9.320 Å, β = 124.64 °
Ca ×2 at 0.5841 0.0000 0.0617; neighbours 7 O at 2.32–2.60 Å
Sb ×2 at 0.9001 0.5000 0.6607; neighbours 5 O at 2.08–2.28 Å
Sb ×2 at 0.8862 0.0000 0.2645; neighbours 3 O at 1.94–2.05 Å
Sb ×2 at 0.1573 0.0000 0.8217; neighbours 6 O at 1.91–2.11 Å
Sb ×2 at 0.1442 0.5000 0.4583; neighbours 5 O at 2.14–2.17 Å
O ×2 at 0.1111 0.0000 0.5773; neighbours 3 Sb at 1.96–2.17 Å
O ×2 at 0.0544 0.5000 0.7566; neighbours 3 Sb at 2.08–2.11 Å, 1 Ca at 2.60 Å
O ×2 at 0.9815 0.5000 0.3213; neighbours 3 Sb at 2.05–2.14 Å
O ×2 at 0.8967 0.0000 0.4824; neighbours 3 Sb at 1.94–2.28 Å
O ×2 at 0.9568 0.0000 0.8422; neighbours 2 Sb at 2.12 Å, 2 Ca at 2.47 Å
O ×2 at 0.6863 0.5000 0.0507; neighbours 1 Sb at 1.91 Å, 2 Ca at 2.32 Å
O ×2 at 0.1022 0.0000 0.2728; neighbours 2 Sb at 2.16 Å, 2 Ca at 2.42 Å
O ×2 at 0.2428 0.5000 0.8605; neighbours 2 Sb at 1.99 Å
Volume 194.6 Å³ per formula unit, formation energy -1.643 eV/atom

---

CaSb2O4
Space group P1 (No. 1), 42 atoms in the conventional cell
Cell: a = 6.545 Å, b = 6.919 Å, c = 17.743 Å, α = 89.55 °, β = 84.45 °, γ = 63.14 °
Ca ×1 at 0.8186 0.7978 0.9719; neighbours 6 O at 2.34–2.61 Å
Ca ×1 at 0.5139 0.4125 0.6390; neighbours 5 O at 2.25–2.52 Å
Ca ×1 at 0.5417 0.4955 0.9960; neighbours 6 O at 2.30–2.50 Å
Ca ×1 at 0.1666 0.2431 0.2955; neighbours 6 O at 2.32–2.88 Å
Ca ×1 at 0.8636 0.8138 0.6954; neighbours 5 O at 2.21–2.38 Å
Ca ×1 at 0.4747 0.4627 0.3978; neighbours 6 O at 2.19–2.70 Å
Sb ×1 at 0.3576 0.7528 0.8329; neighbours 4 O at 1.94–2.28 Å
Sb ×1 at 0.3764 0.2462 0.8847; neighbours 3 O at 1.94–2.01 Å
Sb ×1 at 0.9639 0.5133 0.4769; neighbours 4 O at 2.01–2.38 Å
Sb ×1 at 0.8725 0.3509 0.8071; neighbours 3 O at 1.91–2.06 Å
Sb ×1 at 0.2398 0.0211 0.6678; neighbours 3 O at 1.92–1.99 Å
Sb ×1 at 0.9486 0.0201 0.5115; neighbours 3 O at 1.97–2.00 Å
Sb ×1 at 0.6626 0.1987 0.1976; neighbours 3 O at 1.91–2.04 Å
Sb ×1 at 0.4461 0.0849 0.5037; neighbours 4 O at 1.93–2.32 Å
Sb ×1 at 0.1574 0.6871 0.1651; neighbours 3 O at 1.98–2.05 Å
Sb ×1 at 0.8227 0.8028 0.3292; neighbours 4 O at 1.94–2.32 Å
Sb ×1 at 0.6380 0.7307 0.1423; neighbours 4 O at 1.93–2.25 Å
Sb ×1 at 0.1372 0.2303 0.0722; neighbours 3 O at 1.93–2.05 Å
O ×1 at 0.6244 0.6850 0.8873; neighbours 1 Sb at 1.94 Å, 2 Ca at 2.40–2.48 Å
O ×1 at 0.5492 0.4726 0.7736; neighbours 2 Sb at 2.00–2.04 Å, 1 Ca at 2.48 Å
O ×1 at 0.2454 0.5607 0.9171; neighbours 2 Sb at 2.01–2.28 Å, 2 Ca at 2.38–2.61 Å
O ×1 at 0.6468 0.1599 0.9382; neighbours 1 Sb at 1.94 Å, 2 Ca at 2.32–2.34 Å
O ×1 at 0.0029 0.4783 0.7339; neighbours 1 Sb at 1.91 Å, 1 Ca at 2.21 Å
O ×1 at 0.3298 0.3840 0.5370; neighbours 1 Sb at 1.93 Å, 2 Ca at 2.33–2.70 Å
O ×1 at 0.4762 0.8964 0.7381; neighbours 2 Sb at 1.96–2.20 Å, 1 Ca at 2.38 Å
O ×1 at 0.2026 0.1674 0.9643; neighbours 2 Sb at 1.93–1.96 Å
O ×1 at 0.8468 0.3275 0.5417; neighbours 2 Sb at 1.98–2.06 Å, 1 Ca at 2.49 Å
O ×1 at 0.2229 0.2454 0.4227; neighbours 2 Sb at 2.03–2.09 Å, 2 Ca at 2.32–2.69 Å
O ×1 at 0.9404 0.1031 0.7300; neighbours 2 Sb at 1.99–2.06 Å, 1 Ca at 2.37 Å
O ×1 at 0.2323 0.7553 0.6419; neighbours 1 Sb at 1.92 Å, 2 Ca at 2.25–2.36 Å
O ×1 at 0.7084 0.1028 0.4393; neighbours 2 Sb at 2.00–2.02 Å, 1 Ca at 2.41 Å
O ×1 at 0.9259 0.0025 0.2580; neighbours 2 Sb at 2.04–2.15 Å, 1 Ca at 2.88 Å
O ×1 at 0.0903 0.6999 0.3852; neighbours 2 Sb at 1.94–2.38 Å, 1 Ca at 2.33 Å
O ×1 at 0.7118 0.0241 0.5899; neighbours 2 Sb at 1.97–2.32 Å, 2 Ca at 2.37–2.52 Å
O ×1 at 0.8822 0.8328 0.1096; neighbours 2 Sb at 1.98–2.06 Å, 1 Ca at 2.55 Å
O ×1 at 0.4829 0.0306 0.2026; neighbours 2 Sb at 1.99–2.10 Å, 1 Ca at 2.41 Å
O ×1 at 0.8047 0.5074 0.3862; neighbours 2 Sb at 2.01–2.32 Å, 2 Ca at 2.31–2.63 Å
O ×1 at 0.9914 0.5793 0.2395; neighbours 2 Sb at 1.98–2.07 Å, 1 Ca at 2.34 Å
O ×1 at 0.4800 0.8484 0.0542; neighbours 1 Sb at 1.93 Å, 2 Ca at 2.42–2.50 Å
O ×1 at 0.4557 0.3632 0.2829; neighbours 1 Sb at 1.91 Å, 2 Ca at 2.19–2.38 Å
O ×1 at 0.8533 0.4872 0.0484; neighbours 2 Sb at 1.99–2.25 Å, 2 Ca at 2.30–2.47 Å
O ×1 at 0.2919 0.4218 0.0917; neighbours 2 Sb at 2.05 Å, 1 Ca at 2.45 Å
Volume 118.8 Å³ per formula unit, formation energy -1.945 eV/atom